# Nd2A3Ge5, A = Co, Rh and Ir, space group Ibam (No. 72) (calculated, ±5 kJ/mol per atom)

- Nd2Co3Ge5: a 9.778 Å, b 11.739 Å, c 5.794 Å, volume per formula unit 166.3 Å³, A–Ge distance 2.32 Å, formation energy from the elements -641 kJ/mol
- Nd2Rh3Ge5: a 10.064 Å, b 11.952 Å, c 5.932 Å, volume per formula unit 178.4 Å³, A–Ge distance 2.39 Å, formation energy from the elements -868 kJ/mol
- Nd2Ir3Ge5: a 10.167 Å, b 11.808 Å, c 6.007 Å, volume per formula unit 180.3 Å³, A–Ge distance 2.38 Å, formation energy from the elements -791 kJ/mol